# Crystal structure (computed, machine-learned potential, ±0.03 eV/atom)

Zn2CeAsO2
Space group P4/mmm (No. 123), 6 atoms in the conventional cell
Cell: a = 3.122 Å, c = 12.566 Å
Ce ×1; neighbours 2 O at 2.00 Å
Zn ×2; neighbours 1 O at 1.83 Å, 1 As at 2.46 Å
As ×1; neighbours 2 Zn at 2.46 Å
O ×2; neighbours 1 Zn at 1.83 Å, 1 Ce at 2.00 Å
Volume 122.5 Å³ per formula unit, formation energy -0.683 eV/atom